# CsNb3P3O15 polymorphs (computed, machine-learned potential, ±7 meV/atom)

A) Pmn2_1, 319.4 Å³ per formula unit, energy above the lowest 0 meV/atom; a = 6.436 Å, b = 14.775 Å, c = 13.438 Å
   Cs: 14 O at 3.02–4.00 Å
   Nb: 6 O at 1.83–2.11 Å
   P: 4 O at 1.50–1.55 Å
   O: 1 to 2 Nb at 1.83–2.11 Å, 0 to 2 Cs at 3.02–4.00 Å, 0 to 1 P at 1.50–1.55 Å
B) Pmn2_1, 319.1 Å³ per formula unit, energy above the lowest 92 meV/atom; a = 6.452 Å, b = 15.432 Å, c = 12.818 Å
   Cs: 11 to 14 O at 2.80–4.04 Å
   Nb: 5 to 6 O at 1.70–2.30 Å
   P: 4 O at 1.48–1.59 Å
   O: 0 to 2 P at 1.48–1.59 Å, 0 to 2 Nb at 1.70–2.30 Å, 0 to 2 Cs at 2.80–4.04 Å

# CsNb2S4 polymorphs (±5 kJ/mol)

a) Pnnm, 169.3 Å³ per formula unit, relative energy 0.0 kJ/mol
   Cs: 6 S at 3.38–3.41 Å
   Nb: 6 S at 2.46–2.49 Å
   S: 3 Nb at 2.46–2.49 Å, 2 Cs at 3.38 Å
   S: 3 Nb at 2.48 Å, 1 Cs at 3.41 Å

b) P-3m1, 143.4 Å³ per formula unit, relative energy 106.8 kJ/mol
   Cs: 6 S at 3.31 Å
   Nb: 6 S at 2.47–2.51 Å
   S: 3 Nb at 2.51 Å, 3 Cs at 3.31 Å
   S: 3 Nb at 2.47 Å

# CsMgLaNb2O7 polymorphs (±7 meV/atom)

a) Pm, 210.8 Å³ per formula unit, energy above the lowest 0 meV/atom; a = 3.914 Å, b = 3.938 Å, c = 13.676 Å, β = 90.3 °
   Cs: 8 O at 3.00–3.89 Å
   La: 12 O at 2.63–2.78 Å
   Mg: 2 O at 2.12 Å
   Nb: 6 O at 1.80–2.19 Å
   O: 1 to 2 Nb at 1.80–2.19 Å, 0 to 4 Cs at 3.00–3.89 Å, 0 to 4 La at 2.63–2.78 Å, 0 to 2 Mg at 2.12 Å

b) P1, 206.7 Å³ per formula unit, energy above the lowest 69 meV/atom; a = 3.730 Å, b = 6.257 Å, c = 9.409 Å, α = 75.8 °, β = 80.8 °, γ = 77.9 °
   Cs: 10 O at 2.90–3.92 Å
   La: 6 O at 2.38–2.47 Å
   Mg: 6 O at 2.00–2.55 Å
   Nb: 4 to 6 O at 1.83–2.23 Å
   O: 1 to 2 Nb at 1.83–2.23 Å, 0 to 2 La at 2.38–2.47 Å, 0 to 2 Cs at 2.90–3.92 Å, 0 to 2 Mg at 2.00–2.55 Å

# Crystal structure (±0.7 kcal/mol per atom)

CsLaNb2O7
Space group P4/mmm (No. 123), 11 atoms in the conventional cell
Cell: a = 3.891 Å, c = 11.175 Å
Cs ×1 at 0.5000 0.5000 0.5000; neighbours 8 O at 3.17 Å
La ×1 at 0.5000 0.5000 0.0000; neighbours 12 O at 2.67–2.75 Å
Nb ×2 at 0.0000 0.0000 0.2002; neighbours 6 O at 1.77–2.24 Å
O ×2 at 0.0000 0.0000 0.6415; neighbours 1 Nb at 1.77 Å, 4 Cs at 3.17 Å
O ×4 at 0.5000 0.0000 0.1631; neighbours 2 Nb at 1.99 Å, 2 La at 2.67 Å
O ×1 at 0.0000 0.0000 0.0000; neighbours 2 Nb at 2.24 Å, 4 La at 2.75 Å
Volume 169.2 Å³ per formula unit, formation energy -788 kcal/mol
Same arrangement of atoms: RbLaTa2O7

# CsNbN2 polymorphs (±0.6 kcal/mol)

a) Pbca, 82.5 Å³ per formula unit, energy above the lowest 0.0 kcal/mol; a = 6.131 Å, b = 12.372 Å, c = 17.406 Å
   Cs (0.250, 0.503, 0.438): 11 N at 3.18–4.07 Å
   Cs (0.284, 0.753, 0.313): 11 N at 3.29–4.08 Å
   Nb (0.751, 0.502, 0.312): 4 N at 1.93 Å
   Nb (0.774, 0.756, 0.437): 4 N at 1.93 Å
   N (0.057, 0.774, 0.484): 2 Nb at 1.93 Å, 5 Cs at 3.18–3.92 Å
   N (0.697, 0.888, 0.385): 2 Nb at 1.93 Å, 5 Cs at 3.22–3.87 Å
   N (0.785, 0.640, 0.363): 2 Nb at 1.93 Å, 6 Cs at 3.36–3.92 Å
   N (0.541, 0.990, 0.229): 2 Nb at 1.93 Å, 6 Cs at 3.18–4.08 Å

b) Fd-3m, 87.3 Å³ per formula unit, energy above the lowest 1.7 kcal/mol; a = 8.872 Å; origin choice 2
   Cs (0.875, 0.875, 0.375): 12 N at 3.68 Å
   Nb (0.375, 0.875, 0.375): 4 N at 1.92 Å
   N (0.750, 0.250, 0.500): 2 Nb at 1.92 Å, 6 Cs at 3.68 Å

# CsMgNbP2O8 polymorphs (±2 kcal/mol)

a) P1, 237.8 Å³ per formula unit, relative energy 12.8 kcal/mol
   Cs: 7 O at 2.84–3.99 Å
   Mg: 4 O at 1.92–2.07 Å
   Nb: 6 O at 1.99–2.41 Å
   P: 4 O at 1.51–1.55 Å
   O: 1 P at 1.51–1.55 Å, 0 to 1 Nb at 1.99–2.41 Å, 0 to 3 Cs at 2.84–3.99 Å, 0 to 1 Mg at 1.92–2.07 Å

b) P1, 213.0 Å³ per formula unit, relative energy 0.0 kcal/mol
   Cs: 10 O at 3.00–3.75 Å
   Mg: 5 O at 1.97–2.20 Å
   Nb: 6 O at 2.04–2.26 Å
   P: 4 O at 1.47–1.60 Å
   O: 1 P at 1.47–1.60 Å, 0 to 1 Mg at 1.97–2.20 Å, 0 to 1 Nb at 2.04–2.26 Å, 0 to 3 Cs at 3.00–3.75 Å

# CsNbP2O8 polymorphs (±7 meV/atom)

a) P2_1/c, 196.2 Å³ per formula unit, energy above the lowest 0 meV/atom
   Cs: 10 O at 3.06–3.99 Å
   Nb: 6 O at 1.72–2.24 Å
   P: 4 O at 1.47–1.62 Å
   O: 0 to 1 Nb at 1.72–2.24 Å, 0 to 3 Cs at 3.06–3.99 Å, 0 to 2 P at 1.47–1.62 Å

b) C2/m, 196.2 Å³ per formula unit, energy above the lowest 5 meV/atom
   Cs: 10 O at 3.12–3.33 Å
   Nb: 6 O at 1.93–1.96 Å
   P: 4 O at 1.47–1.56 Å
   O: 1 P at 1.47–1.56 Å, 0 to 1 Nb at 1.93–1.96 Å, 0 to 3 Cs at 3.12–3.33 Å

# CsNiF3 polymorphs (±0.8 kcal/mol)

A) P6_3/mmc, 125.4 Å³ per formula unit, energy above the lowest 19.4 kcal/mol; a = 7.347 Å, c = 5.363 Å
   Cs (0.333, 0.667, 0.750): 3 F at 2.74 Å
   Ni (0.000, 0.000, 0.500): 6 F at 2.01 Å
   F (0.765, 0.882, 0.750): 2 Ni at 2.01 Å, 1 Cs at 2.74 Å

B) R-3m, 79.3 Å³ per formula unit, energy above the lowest 0.0 kcal/mol; a = 6.096 Å, c = 22.168 Å
   Cs (0.667, 0.333, 0.333): 12 F at 3.05–3.12 Å
   Cs (0.000, 0.000, 0.214): 12 F at 3.07–3.17 Å
   Ni (0.333, 0.667, 0.167): 6 F at 2.00 Å
   Ni (0.333, 0.667, 0.046): 6 F at 2.03 Å
   F (0.667, 0.833, 0.333): 2 Ni at 2.03 Å, 4 Cs at 3.05–3.17 Å
   F (0.476, 0.524, 0.226): 2 Ni at 2.00–2.03 Å, 4 Cs at 3.07–3.12 Å

C) P6_3/mmc, 85.8 Å³ per formula unit, energy above the lowest 1.6 kcal/mol; a = 6.173 Å, c = 5.200 Å
   Cs (0.333, 0.667, 0.750): 12 F at 3.10–3.30 Å
   Ni (0.000, 0.000, 0.000): 6 F at 2.00 Å
   F (0.715, 0.857, 0.250): 2 Ni at 2.00 Å, 4 Cs at 3.10–3.30 Å

# Crystal structures (±0.05 eV per atom)

Cs4Ni3F10
Space group Cmce (No. 64), 68 atoms in the conventional cell
Cell: a = 6.094 Å, b = 14.357 Å, c = 13.618 Å
Cs ×8 at 0.0000 0.2445 0.1117; neighbours 11 F at 3.01–3.55 Å
Cs ×8 at 0.5000 0.0462 0.1391; neighbours 10 F at 2.89–3.14 Å
Ni ×8 at 0.5000 0.3817 0.1541; neighbours 6 F at 1.93–2.07 Å
Ni ×4 at 0.5000 0.5000 0.0000; neighbours 6 F at 2.00 Å
F ×16 at 0.2139 0.0990 0.9614; neighbours 2 Ni at 2.00–2.06 Å, 4 Cs at 3.01–3.20 Å
F ×8 at 0.0000 0.0256 0.1442; neighbours 2 Ni at 2.00–2.07 Å, 4 Cs at 2.97–3.17 Å
F ×8 at 0.5000 0.2474 0.1488; neighbours 1 Ni at 1.93 Å, 5 Cs at 2.89–3.55 Å
F ×8 at 0.2500 0.3865 0.2500; neighbours 2 Ni at 2.01 Å, 4 Cs at 3.14–3.17 Å
Volume 297.9 Å³ per formula unit, formation energy −45.23 eV per formula unit

---

K4WH6P4O14
Space group C2/c (No. 15), 116 atoms in the conventional cell
Cell: a = 24.586 Å, b = 6.427 Å, c = 14.215 Å, β = 123.45 °
K ×8 at 0.5610 0.2024 0.5295; neighbours 5 O at 2.56–2.77 Å
K ×8 at 0.7936 0.8908 0.6535; neighbours 8 O at 2.61–3.39 Å
P ×8 at 0.8102 0.9665 0.9112; neighbours 4 O at 1.48–1.60 Å
P ×8 at 0.0861 0.3737 0.7364; neighbours 3 O at 1.52–1.62 Å, 1 W at 2.38 Å
H ×8 at 0.6032 0.7000 0.6184; neighbours 1 O at 1.01 Å
H ×8 at 0.7094 0.8723 0.8037; neighbours 1 O at 0.99 Å
H ×8 at 0.1670 0.2599 0.9541; neighbours 1 O at 0.99 Å
W ×4 at 0.0000 0.5017 0.7500; neighbours 2 O at 2.22 Å, 2 P at 2.38 Å
O ×8 at 0.8590 0.0063 0.8805; neighbours 1 P at 1.51 Å, 2 K at 2.56–2.80 Å
O ×8 at 0.3022 0.3765 0.4789; neighbours 1 P at 1.48 Å, 2 K at 2.61–2.67 Å
O ×8 at 0.7440 0.9234 0.7938; neighbours 1 H at 0.99 Å, 1 P at 1.59 Å, 2 K at 2.86–3.35 Å
O ×8 at 0.8287 0.7446 0.9725; neighbours 1 H at 0.99 Å, 1 P at 1.60 Å, 2 K at 2.74–3.39 Å
O ×8 at 0.9221 0.6177 0.7701; neighbours 1 P at 1.58 Å, 1 W at 2.22 Å, 2 K at 2.70–3.17 Å
O ×8 at 0.1537 0.2918 0.8249; neighbours 1 P at 1.52 Å, 1 K at 2.82 Å
O ×8 at 0.5736 0.8129 0.6153; neighbours 1 H at 1.01 Å, 1 P at 1.62 Å, 2 K at 2.73–2.77 Å
Volume 468.6 Å³ per formula unit, formation energy −50.55 eV per formula unit

---

ZnCuSb2O7
Space group Pc (No. 7), 66 atoms in the conventional cell
Cell: a = 8.951 Å, b = 8.980 Å, c = 11.182 Å, β = 102.21 °
Zn ×2 at 0.8428 0.4558 0.4092; neighbours 4 O at 1.95–2.05 Å
Zn ×2 at 0.5001 0.9429 0.2309; neighbours 4 O at 1.95–2.04 Å
Zn ×2 at 0.1636 0.4459 0.0768; neighbours 5 O at 1.98–2.26 Å
Cu ×2 at 0.1198 0.9666 0.6046; neighbours 4 O at 1.90–2.02 Å
Cu ×2 at 0.7742 0.0348 0.4274; neighbours 4 O at 1.90–2.03 Å
Cu ×2 at 0.4413 0.4673 0.7769; neighbours 4 O at 1.94–2.00 Å
Sb ×2 at 0.7949 0.2518 0.7043; neighbours 5 O at 1.83–2.11 Å
Sb ×2 at 0.8725 0.7432 0.6348; neighbours 5 O at 1.85–2.16 Å
Sb ×2 at 0.4554 0.2473 0.0447; neighbours 5 O at 1.85–2.12 Å
Sb ×2 at 0.1263 0.7626 0.8773; neighbours 5 O at 1.84–2.13 Å
Sb ×2 at 0.5476 0.2662 0.4585; neighbours 5 O at 1.87–2.11 Å
Sb ×2 at 0.2070 0.7674 0.3008; neighbours 5 O at 1.87–2.12 Å
O ×2 at 0.7811 0.7774 0.0289; neighbours 2 Sb at 1.96–2.11 Å, 1 Cu at 2.03 Å
O ×2 at 0.1137 0.7788 0.7029; neighbours 2 Sb at 1.93–2.16 Å, 1 Cu at 2.02 Å
O ×2 at 0.0012 0.8279 0.2385; neighbours 2 Sb at 1.91–1.94 Å
O ×2 at 0.5710 0.8912 0.8546; neighbours 1 Sb at 1.87 Å, 1 Cu at 1.95 Å, 1 Zn at 2.04 Å
O ×2 at 0.0727 0.4129 0.4460; neighbours 1 Sb at 1.86 Å, 2 Zn at 1.98–2.05 Å
O ×2 at 0.7210 0.8910 0.2997; neighbours 1 Sb at 1.87 Å, 1 Cu at 1.91 Å, 1 Zn at 2.02 Å
O ×2 at 0.6646 0.3067 0.0856; neighbours 2 Sb at 1.88–1.91 Å
O ×2 at 0.5588 0.7263 0.1318; neighbours 2 Sb at 1.92–2.11 Å
O ×2 at 0.9387 0.4114 0.0496; neighbours 1 Sb at 1.85 Å, 2 Zn at 1.99–2.01 Å
O ×2 at 0.4425 0.7232 0.3705; neighbours 2 Sb at 1.95–2.12 Å, 1 Cu at 2.00 Å
O ×2 at 0.3902 0.3997 0.1378; neighbours 1 Sb at 1.89 Å, 1 Cu at 1.94 Å, 1 Zn at 2.04 Å
O ×2 at 0.1348 0.9445 0.9535; neighbours 1 Sb at 1.84 Å, 1 Cu at 1.90 Å
O ×2 at 0.3361 0.6913 0.9059; neighbours 2 Sb at 1.90–1.95 Å
O ×2 at 0.2787 0.9314 0.2233; neighbours 1 Sb at 1.89 Å, 1 Cu at 1.96 Å, 1 Zn at 1.97 Å
O ×2 at 0.6125 0.5586 0.8900; neighbours 1 Sb at 1.89 Å, 1 Cu at 1.95 Å, 1 Zn at 2.03 Å
O ×2 at 0.2254 0.4136 0.7222; neighbours 1 Sb at 1.87 Å, 1 Cu at 1.96 Å, 1 Zn at 2.04 Å
O ×2 at 0.4781 0.9550 0.5743; neighbours 1 Sb at 1.85 Å, 1 Zn at 1.95 Å
O ×2 at 0.8301 0.5539 0.2520; neighbours 1 Sb at 1.83 Å, 1 Zn at 1.95 Å
O ×2 at 0.9019 0.0769 0.0530; neighbours 2 Cu at 1.90–1.95 Å, 1 Sb at 1.90 Å
O ×2 at 0.2165 0.7563 0.4733; neighbours 2 Sb at 1.92–2.12 Å, 1 Zn at 2.26 Å
O ×2 at 0.8860 0.7682 0.8067; neighbours 2 Sb at 1.91–2.13 Å
Volume 146.4 Å³ per formula unit, formation energy −14.89 eV per formula unit

---

NiZr3F6
Space group P1 (No. 1), 10 atoms in the conventional cell
Cell: a = 4.808 Å, b = 5.359 Å, c = 5.908 Å, α = 68.91 °, β = 74.78 °, γ = 78.08 °
Zr ×1 at 0.1404 0.5679 0.6580; neighbours 5 F at 2.07–2.39 Å
Zr ×1 at 0.3888 0.8917 0.0984; neighbours 6 F at 2.04–2.53 Å
Zr ×1 at 0.7219 0.1705 0.3945; neighbours 5 F at 2.10–2.35 Å
Ni ×1 at 0.7164 0.6263 0.4091
F ×1 at 0.1500 0.9947 0.4363; neighbours 3 Zr at 2.12–2.22 Å
F ×1 at 0.3336 0.1828 0.6643; neighbours 3 Zr at 2.07–2.53 Å
F ×1 at 0.2440 0.7049 0.9132; neighbours 2 Zr at 2.04–2.10 Å
F ×1 at 0.5196 0.2414 0.0991; neighbours 2 Zr at 2.10 Å
F ×1 at 0.0314 0.2446 0.0331; neighbours 3 Zr at 2.21–2.28 Å
F ×1 at 0.7541 0.8752 0.7940; neighbours 3 Zr at 2.17–2.39 Å
Volume 136.0 Å³ per formula unit, formation energy −26.82 eV per formula unit

# Cs2NiH12S2O14 polymorphs (±5 kcal/mol)

a) P2_1/c, 363.1 Å³ per formula unit, energy above the lowest 211.3 kcal/mol
   Cs: 10 O at 2.96–3.94 Å
   Ni: 6 O at 2.04–2.07 Å
   H: 1 O at 0.97–1.02 Å
   S: 3 O at 1.48–1.64 Å
   O: 0 to 1 O at 1.48 Å, 1 to 2 Cs at 2.96–3.94 Å, 0 to 1 S at 1.48–1.64 Å, 0 to 2 H at 0.97–1.02 Å, 0 to 1 Ni at 2.04–2.07 Å

b) P2_1/c, 382.5 Å³ per formula unit, energy above the lowest 228.4 kcal/mol
   Cs: 11 O at 3.00–3.94 Å
   Ni: 4 O at 1.85–1.89 Å
   H: 1 O at 0.97–1.00 Å
   S: 3 O at 1.49–1.63 Å
   O: 0 to 2 H at 0.97–1.00 Å, 0 to 1 S at 1.49–1.63 Å, 1 to 3 Cs at 3.00–3.94 Å, 0 to 1 O at 1.46 Å, 0 to 1 Ni at 1.85–1.89 Å

c) P2_1/c, 350.9 Å³ per formula unit, energy above the lowest 0.0 kcal/mol
   Cs: 11 O at 3.02–3.85 Å
   Ni: 6 O at 2.03–2.08 Å
   H: 1 O at 0.98 Å
   S: 4 O at 1.47 Å
   O: 0 to 1 S at 1.47 Å, 1 to 3 Cs at 3.02–3.85 Å, 0 to 2 H at 0.98 Å, 0 to 1 Ni at 2.03–2.08 Å